# Relaxed crystal structures (computed, ±0.03 eV per atom)

### LiV8F33
Space group Cc (No. 9), 168 atoms in the conventional cell
Cell: a = 8.441 Å, b = 14.769 Å, c = 18.068 Å, β = 100.09 °
Li ×4 at 0.5836 0.1279 0.8621
V ×4 at 0.1978 0.4683 0.7538
V ×4 at 0.3138 0.0335 0.1193
V ×4 at 0.7982 0.2028 0.1196
V ×4 at 0.9247 0.0324 0.9916
V ×4 at 0.5679 0.1941 0.3855
V ×4 at 0.1915 0.1307 0.7581
V ×4 at 0.1866 0.1970 0.2529
V ×4 at 0.3091 0.3626 0.1196
F ×4 at 0.7417 0.0782 0.9385
F ×4 at 0.8705 0.0071 0.8052
F ×4 at 0.8126 0.0273 0.5667
F ×4 at 0.8129 0.1028 0.1909
F ×4 at 0.6936 0.0691 0.6871
F ×4 at 0.5097 0.0721 0.1852
F ×4 at 0.5596 0.0242 0.8023
F ×4 at 0.6922 0.1344 0.3121
F ×4 at 0.6243 0.1535 0.0737
F ×4 at 0.4247 0.0328 0.5715
F ×4 at 0.5488 0.0887 0.4238
F ×4 at 0.6279 0.1681 0.5697
F ×4 at 0.1188 0.0084 0.5629
F ×4 at 0.7392 0.2421 0.4336
F ×4 at 0.2961 0.1347 0.0727
F ×4 at 0.1939 0.0921 0.1897
F ×4 at 0.6887 0.2687 0.1895
F ×4 at 0.3030 0.0690 0.6896
F ×4 at 0.6993 0.1994 0.8050
F ×4 at 0.0516 0.0928 0.9470
F ×4 at 0.1879 0.0366 0.8105
F ×4 at 0.3877 0.1607 0.3035
F ×4 at 0.5680 0.2987 0.3119
F ×4 at 0.9093 0.0712 0.4481
F ×4 at 0.0810 0.1396 0.3086
F ×4 at 0.3747 0.1740 0.8124
F ×4 at 0.9233 0.1330 0.0645
F ×4 at 0.4272 0.2438 0.4334
F ×4 at 0.4491 0.3139 0.0747
F ×4 at 0.3162 0.2010 0.5716
F ×4 at 0.3012 0.2577 0.1838
F ×4 at 0.4995 0.2630 0.6879
F ×4 at 0.9927 0.0964 0.6937
Volume 554.4 Å³ per formula unit, formation energy -120.65 eV per formula unit

### Cu2MnS2
Space group F-43m (No. 216), 80 atoms in the conventional cell
Cell: a = 10.925 Å
Mn ×16 at 0.8767 0.1233 0.8767
Cu ×24 at 0.9788 0.2500 0.2500
Cu ×4 at 0.5000 0.5000 0.5000
Cu ×4 at 0.7500 0.2500 0.2500
S ×16 at 0.6277 0.3723 0.6277
S ×16 at 0.6179 0.3821 0.1179
Volume 81.5 Å³ per formula unit, formation energy -2.54 eV per formula unit